Mg6NiAlO8 polymorphs (computed, ±7 meV/atom)

1) P4/mmm, 146.5 Å³ per formula unit, energy above the lowest 61 meV/atom; a = 4.105 Å, c = 8.696 Å
   Mg: 6 O at 1.98–2.44 Å
   Al: 6 O at 1.91–2.05 Å
   Ni: 6 O at 2.05–2.36 Å
   O: 0 to 2 Al at 1.91–2.05 Å, 2 to 6 Mg at 1.98–2.44 Å, 0 to 2 Ni at 2.05–2.36 Å
2) P4/mmm, 146.4 Å³ per formula unit, energy above the lowest 0 meV/atom; a = 4.114 Å, c = 8.647 Å
   Mg: 6 O at 2.06–2.23 Å
   Al: 6 O at 1.79–2.06 Å
   Ni: 4 O at 2.06 Å
   O: 0 to 2 Al at 1.79–2.06 Å, 4 to 6 Mg at 2.06–2.23 Å, 0 to 2 Ni at 2.06 Å